R3Rh4Sn13, R = La, Pr, Nd, Sm and Eu, space group Pm-3n (No. 223) (computed, from a machine-learned potential, ±0.05 eV/atom)

La3Rh4Sn13: a 9.699 Å; volume per formula unit 456.2 Å³; R–Sn distance 3.41 Å; formation energy -0.690 eV/atom. Pr3Rh4Sn13: a 9.642 Å; volume per formula unit 448.2 Å³; R–Sn distance 3.38 Å; formation energy -0.683 eV/atom. Nd3Rh4Sn13: a 9.630 Å; volume per formula unit 446.5 Å³; R–Sn distance 3.38 Å; formation energy -0.675 eV/atom. Sm3Rh4Sn13: a 9.612 Å; volume per formula unit 444.0 Å³; R–Sn distance 3.37 Å; formation energy -0.661 eV/atom. Eu3Rh4Sn13: a 9.699 Å; volume per formula unit 456.2 Å³; R–Sn distance 3.40 Å; formation energy -0.618 eV/atom.

* * *

A3Sc2Ge3O12, A = Mg, Ca and Sr, space group Ia-3d (No. 230) (±0.03 eV/atom)

- Mg3Sc2Ge3O12: a 12.083 Å, A–O distance 2.29 Å, formation energy -2.806 eV/atom
- Ca3Sc2Ge3O12: a 12.465 Å, A–O distance 2.41 Å, formation energy -3.085 eV/atom
- Sr3Sc2Ge3O12: a 12.751 Å, A–O distance 2.50 Å, formation energy -3.055 eV/atom

* * *

M3Tl5, M = La, Pr, Nd, Sm, Tb, Dy, Ho and Lu, space group Cmcm (No. 63) (±0.05 eV per atom)

compound,a (Å),b (Å),c (Å),volume per formula unit (Å³),energy of formation (eV per formula unit)
La3Tl5,10.352,8.357,10.597,229.2,-4.97
Pr3Tl5,10.164,8.221,10.499,219.3,-4.77
Nd3Tl5,10.115,8.188,10.466,216.7,-4.68
Sm3Tl5,10.051,8.126,10.432,213.0,-4.48
Tb3Tl5,9.907,8.052,10.315,205.7,-4.09
Dy3Tl5,9.900,8.041,10.291,204.8,-3.99
Ho3Tl5,9.874,8.036,10.266,203.6,-3.81
Lu3Tl5,9.684,7.986,10.144,196.1,-3.14

* * *

L3Y, L = Pr, Pm, Gd, Tb, Dy and Ho, space group Pm-3m (No. 221)

| compound | a (Å) | volume per formula unit (Å³) | energy of formation (eV per formula unit) |
| --- | --- | --- | --- |
| Pr3Y | 5.111 | 133.5 | 0.13 |
| Pm3Y | 5.070 | 130.3 | 0.17 |
| Gd3Y | 5.055 | 129.2 | 0.19 |
| Tb3Y | 5.006 | 125.5 | 0.17 |
| Dy3Y | 4.982 | 123.7 | 0.18 |
| Ho3Y | 4.970 | 122.7 | 0.20 |